Relaxed crystal structures (computed, ±5 kJ/mol per atom)

### SbBrO
Space group P2_1 (No. 4), 6 atoms in the conventional cell
Cell: a = 4.056 Å, b = 4.038 Å, c = 7.886 Å, β = 92.85 °
Sb ×2 at 0.1522 0.9215 0.3481; neighbours 2 O at 2.01–2.02 Å, 1 Br at 2.66 Å
Br ×2 at 0.7430 0.5497 0.1556; neighbours 1 Sb at 2.66 Å
O ×2 at 0.7767 0.0286 0.4984; neighbours 2 Sb at 2.01–2.02 Å
Volume 64.5 Å³ per formula unit, formation energy -326 kJ/mol

### SrCd2H16Br6O8
Space group P2_12_12 (No. 18), 66 atoms in the conventional cell
Cell: a = 4.076 Å, b = 24.627 Å, c = 8.701 Å
Sr ×2 at 0.5000 0.5000 0.1784; neighbours 9 O at 2.56–2.70 Å
Cd ×4 at 0.9890 0.6960 0.6405; neighbours 6 Br at 2.72–2.86 Å
H ×4 at 0.0228 0.5307 0.9083; neighbours 1 O at 0.97 Å
H ×4 at 0.5894 0.5274 0.5410; neighbours 1 O at 0.97 Å
H ×4 at 0.0291 0.5637 0.3938; neighbours 1 O at 0.97 Å
H ×4 at 0.3141 0.6143 0.0275; neighbours 1 O at 0.98 Å
H ×4 at 0.9976 0.5982 0.2445; neighbours 1 O at 0.98 Å
H ×4 at 0.5295 0.5898 0.8974; neighbours 1 O at 0.97 Å
H ×4 at 0.0281 0.6894 0.1360; neighbours 1 O at 0.97 Å
H ×4 at 0.8041 0.6462 0.0592; neighbours 1 O at 0.97 Å
Br ×4 at 0.9672 0.5866 0.6794; neighbours 1 Cd at 2.72 Å
Br ×4 at 0.4829 0.6898 0.4204; neighbours 3 Cd at 2.78–2.86 Å
Br ×4 at 0.4927 0.7140 0.8429; neighbours 2 Cd at 2.72–2.74 Å
O ×2 at 0.0000 0.5000 0.9775; neighbours 2 H at 0.97 Å, 2 Sr at 2.69 Å
O ×2 at 0.5000 0.5000 0.4731; neighbours 2 H at 0.97 Å, 1 Sr at 2.56 Å
O ×4 at 0.0028 0.5607 0.2834; neighbours 2 H at 0.97 Å, 2 Sr at 2.68–2.70 Å
O ×4 at 0.4863 0.5874 0.0066; neighbours 2 H at 0.97 Å, 1 Sr at 2.62 Å
O ×4 at 0.0069 0.6508 0.1155; neighbours 2 H at 0.97 Å
Volume 436.7 Å³ per formula unit, formation energy -3962 kJ/mol

### Li11TiSb5
Space group Cm (No. 8), 34 atoms in the conventional cell
Cell: a = 15.093 Å, b = 4.524 Å, c = 11.251 Å, β = 118.05 °
Li ×2 at 0.1970 0.0000 0.0725; neighbours 4 Sb at 2.75–2.85 Å, 5 Li at 2.86–3.03 Å
Li ×2 at 0.6071 0.0000 0.6527; neighbours 4 Sb at 2.81–2.97 Å, 4 Li at 2.85–3.04 Å
Li ×2 at 0.6040 0.0000 0.9043; neighbours 8 Li at 2.81–3.02 Å, 4 Sb at 3.02–3.24 Å
Li ×2 at 0.1021 0.5000 0.1524; neighbours 4 Sb at 2.76–2.87 Å, 6 Li at 2.81–3.09 Å, 1 Ti at 3.21 Å
Li ×2 at 0.5174 0.5000 0.2568; neighbours 4 Sb at 2.77–2.95 Å, 4 Li at 3.03–3.09 Å
Li ×2 at 0.4905 0.5000 0.7459; neighbours 4 Sb at 2.76–2.85 Å, 4 Li at 2.89–3.19 Å, 1 Ti at 3.29 Å
Li ×2 at 0.3908 0.0000 0.0792; neighbours 8 Li at 2.70–3.03 Å, 5 Sb at 3.07–3.25 Å
Li ×2 at 0.8852 0.5000 0.8353; neighbours 7 Li at 2.70–3.19 Å, 4 Sb at 2.82–2.89 Å
Li ×2 at 0.4146 0.0000 0.3571; neighbours 4 Sb at 2.74–2.81 Å, 1 Li at 2.97 Å, 2 Ti at 3.27 Å
Li ×2 at 0.7964 0.0000 0.9238; neighbours 4 Sb at 2.70–3.15 Å, 6 Li at 2.80–3.04 Å
Li ×2 at 0.6973 0.5000 0.5666; neighbours 4 Sb at 2.81–2.84 Å, 3 Li at 3.02 Å, 2 Ti at 3.38 Å
Ti ×2 at 0.2980 0.5000 0.4415; neighbours 4 Sb at 2.62–2.75 Å, 6 Li at 3.21–3.38 Å
Sb ×2 at 0.9954 0.0000 0.9973; neighbours 12 Li at 2.71–3.24 Å
Sb ×2 at 0.3913 0.0000 0.5842; neighbours 6 Li at 2.74–2.97 Å, 2 Ti at 2.75 Å
Sb ×2 at 0.3085 0.5000 0.2107; neighbours 1 Ti at 2.67 Å, 9 Li at 2.81–3.25 Å
Sb ×2 at 0.6129 0.0000 0.4041; neighbours 1 Ti at 2.62 Å, 7 Li at 2.76–2.84 Å
Sb ×2 at 0.6916 0.5000 0.8157; neighbours 11 Li at 2.70–3.07 Å
Volume 338.9 Å³ per formula unit, formation energy -1084 kJ/mol